## Sc3RuC4 polymorphs (calculated, ±7 meV/atom)

A) Immm, 91.0 Å³ per formula unit, relative energy 0 meV/atom
   Sc: 6 C at 2.34–2.37 Å, 2 Ru at 2.86 Å, 10 Sc at 3.15–4.16 Å
   Sc: 8 C at 2.40 Å, 4 Ru at 2.78 Å, 10 Sc at 3.24–4.16 Å
   Ru: 4 C at 2.20 Å, 8 Sc at 2.78–2.86 Å, 2 Ru at 3.30 Å
   C: 1 C at 1.44 Å, 1 Ru at 2.20 Å, 5 Sc at 2.34–2.40 Å

B) C2/m, 91.1 Å³ per formula unit, relative energy 0 meV/atom
   Sc: 8 C at 2.40 Å, 4 Ru at 2.83 Å, 10 Sc at 3.23–4.17 Å
   Sc: 8 C at 2.40 Å, 4 Ru at 2.74 Å, 10 Sc at 3.25–4.17 Å
   Sc: 6 C at 2.35–2.37 Å, 2 Ru at 2.89 Å, 10 Sc at 3.15–4.17 Å
   Sc: 6 C at 2.33–2.37 Å, 2 Ru at 2.83 Å, 10 Sc at 3.14–4.15 Å
   Ru: 4 C at 2.20 Å, 8 Sc at 2.74–2.90 Å, 2 Ru at 3.16–3.45 Å
   C: 1 C at 1.44 Å, 1 Ru at 2.20 Å, 5 Sc at 2.33–2.40 Å
   C: 1 C at 1.43 Å, 1 Ru at 2.20 Å, 5 Sc at 2.35–2.41 Å

* * *

## Sc3Sn polymorphs

a) P6_3/mmc, 89.6 Å³ per formula unit, relative energy 0 meV/atom
   Sc: 4 Sn at 3.13–3.19 Å, 8 Sc at 3.15–3.22 Å
   Sn: 12 Sc at 3.13–3.19 Å
b) Pm-3m, 90.1 Å³ per formula unit, relative energy 34 meV/atom
   Sc: 8 Sc at 3.17 Å, 4 Sn at 3.17 Å
   Sn: 12 Sc at 3.17 Å